# Crystal structures (computed, ±0.7 kcal/mol per atom)

WS2
Space group P-3m1 (No. 164), 6 atoms in the conventional cell
Cell: a = 3.150 Å, c = 21.349 Å
W ×2 at 0.6667 0.3333 0.6447; neighbours 6 S at 2.40 Å
S ×2 at 0.6667 0.3333 0.2819; neighbours 3 W at 2.40 Å
S ×2 at 0.3333 0.6667 0.5711; neighbours 3 W at 2.40 Å
Volume 91.7 Å³ per formula unit, formation energy -59 kcal/mol

WS2
Space group R3m (No. 160), 9 atoms in the conventional cell
Cell: a = 3.152 Å, c = 18.499 Å
W ×3 at 0.0000 0.0000 0.0007; neighbours 6 S at 2.40 Å
S ×3 at 0.3333 0.6667 0.0855; neighbours 3 W at 2.40 Å
S ×3 at 0.0000 0.0000 0.2492; neighbours 3 W at 2.40 Å
Volume 53.0 Å³ per formula unit, formation energy -62 kcal/mol

Y2S3
Space group I-42d (No. 122), 80 atoms in the conventional cell
Cell: a = 8.261 Å, c = 24.712 Å
Y ×16 at 0.2396 0.1387 0.7113; neighbours 8 S at 2.70–3.16 Å
Y ×8 at 0.5000 0.5000 0.6651; neighbours 8 S at 2.73–2.98 Å
Y ×8 at 0.8814 0.2500 0.6250; neighbours 8 S at 2.74–3.05 Å
S ×16 at 0.4344 0.8200 0.6844; neighbours 6 Y at 2.73–3.16 Å
S ×16 at 0.1836 0.4298 0.6441; neighbours 5 Y at 2.71–2.96 Å
S ×16 at 0.9207 0.3254 0.5172; neighbours 5 Y at 2.70–2.98 Å
Volume 105.4 Å³ per formula unit, formation energy -277 kcal/mol